## Crystal structures of CeAgGa (computed, machine-learned potential, ±0.5 kcal/mol)

A) Pmna, 67.9 Å³ per formula unit, energy above the lowest 6.1 kcal/mol; a = 4.608 Å, b = 7.626 Å, c = 7.730 Å
   Ce (0.500, 0.755, 0.047): 6 Ag at 3.10–3.46 Å, 6 Ga at 3.20–3.37 Å, 6 Ce at 3.81–4.61 Å
   Ga (0.500, 0.455, 0.336): 3 Ga at 2.63–2.66 Å, 1 Ag at 2.92 Å, 6 Ce at 3.20–3.37 Å
   Ag (0.500, 0.072, 0.340): 3 Ag at 2.69–2.72 Å, 1 Ga at 2.92 Å, 6 Ce at 3.10–3.46 Å

B) C2/m, 67.7 Å³ per formula unit, energy above the lowest 2.4 kcal/mol; a = 10.516 Å, b = 4.660 Å, c = 7.491 Å, β = 132.5 °
   Ce (0.964, 0.500, 0.206): 6 Ag at 3.13–3.43 Å, 6 Ga at 3.21–3.37 Å, 8 Ce at 3.65–5.03 Å
   Ga (0.659, 0.500, 0.611): 1 Ga at 2.54 Å, 3 Ag at 2.67–2.98 Å, 6 Ce at 3.21–3.37 Å
   Ag (0.827, 0.000, 0.773): 3 Ga at 2.67–2.98 Å, 1 Ag at 2.85 Å, 6 Ce at 3.13–3.43 Å

C) Imm2, 67.2 Å³ per formula unit, energy above the lowest 0.0 kcal/mol; a = 4.648 Å, b = 7.308 Å, c = 7.920 Å
   Ce (0.000, 0.500, 0.933): 6 Ag at 3.18–3.21 Å, 6 Ga at 3.21–3.40 Å, 8 Ce at 3.69–5.04 Å
   Ce (0.500, 0.500, 0.498): 6 Ga at 3.14–3.27 Å, 6 Ag at 3.29–3.31 Å, 8 Ce at 3.69–5.04 Å
   Ga (0.000, 0.307, 0.298): 3 Ag at 2.69–2.71 Å, 1 Ga at 2.82 Å, 6 Ce at 3.14–3.40 Å
   Ag (0.000, 0.215, 0.630): 3 Ga at 2.69–2.71 Å, 1 Ag at 3.14 Å, 6 Ce at 3.18–3.31 Å

---

## Relaxed crystal structure (±1.2 kcal/mol per atom)

### MgCeAg
Space group P-62m (No. 189), 9 atoms in the conventional cell
Cell: a = 7.888 Å, c = 4.201 Å
Ce ×3; neighbours 5 Ag at 3.17–3.28 Å, 6 Mg at 3.43–3.54 Å, 6 Ce at 4.11–4.20 Å
Mg ×3; neighbours 4 Ag at 2.83–3.06 Å, 2 Mg at 3.28 Å, 6 Ce at 3.43–3.54 Å
Ag ×2; neighbours 3 Mg at 3.06 Å, 6 Ce at 3.17 Å
Ag ×1; neighbours 6 Mg at 2.83 Å, 3 Ce at 3.28 Å
Volume 75.4 Å³ per formula unit, formation energy -16 kcal/mol
Same arrangement of atoms: SmRhSn, MgYAg, YbPtSn, ErNiAl

---

## Ce3AlJS7 in P6_3 (No. 173): J = Ti, V, Mn, Fe and Zn (±0.03 eV/atom)

{"compound": "Ce3AlTiS7", "a (Å)": "10.102", "c (Å)": "5.898", "volume per formula unit (Å³)": "260.6", "J–S distance (Å)": "2.54", "formation energy (eV/atom)": "−2.088"}
{"compound": "Ce3AlVS7", "a (Å)": "10.000", "c (Å)": "6.022", "volume per formula unit (Å³)": "260.8", "J–S distance (Å)": "2.51", "formation energy (eV/atom)": "−2.047"}
{"compound": "Ce3AlMnS7", "a (Å)": "10.079", "c (Å)": "5.975", "volume per formula unit (Å³)": "262.8", "J–S distance (Å)": "2.56", "formation energy (eV/atom)": "−2.041"}
{"compound": "Ce3AlFeS7", "a (Å)": "10.044", "c (Å)": "5.942", "volume per formula unit (Å³)": "259.5", "J–S distance (Å)": "2.52", "formation energy (eV/atom)": "−1.938"}
{"compound": "Ce3AlZnS7", "a (Å)": "10.003", "c (Å)": "6.056", "volume per formula unit (Å³)": "262.4", "J–S distance (Å)": "2.42", "formation energy (eV/atom)": "−1.987"}

---

## CeJ2Al3 in P6/mmm (No. 191): J = Ni, Pd and Pt (±1.2 kcal/mol per atom)

{"compound": "CeNi2Al3", "a (Å)": "5.292", "c (Å)": "4.031", "volume per formula unit (Å³)": "97.7", "J–Al distance (Å)": "2.53", "formation energy (kcal/mol)": "−90"}
{"compound": "CePd2Al3", "a (Å)": "5.414", "c (Å)": "4.194", "volume per formula unit (Å³)": "106.5", "J–Al distance (Å)": "2.62", "formation energy (kcal/mol)": "−124"}
{"compound": "CePt2Al3", "a (Å)": "5.443", "c (Å)": "4.171", "volume per formula unit (Å³)": "107.0", "J–Al distance (Å)": "2.61", "formation energy (kcal/mol)": "−140"}

---

## Relaxed crystal structures (±0.05 eV per atom)

### CeAlGa
Space group P-6m2 (No. 187), 3 atoms in the conventional cell
Cell: a = 4.333 Å, c = 4.291 Å
Ce ×1 at 0.6667 0.3333 0.5000; neighbours 6 Al at 3.30 Å, 6 Ga at 3.30 Å, 8 Ce at 4.29–4.33 Å
Al ×1 at 0.3333 0.6667 0.0000; neighbours 3 Ga at 2.50 Å, 6 Ce at 3.30 Å
Ga ×1 at 0.0000 0.0000 0.0000; neighbours 3 Al at 2.50 Å, 6 Ce at 3.30 Å
Volume 69.8 Å³ per formula unit, formation energy -1.99 eV per formula unit
Same arrangement of atoms: LiBaP, GdZnSi, SrPtSb, SmZnSi

### Ce2AlGe6
Space group C2/m (No. 12), 36 atoms in the conventional cell
Cell: a = 8.307 Å, b = 8.632 Å, c = 10.635 Å, β = 101.53 °
Ce ×8 at 0.9138 0.7521 0.1631; neighbours 10 Ge at 3.08–3.38 Å, 2 Al at 3.32–3.34 Å, 6 Ce at 3.96–4.35 Å
Al ×4 at 0.6993 0.5000 0.3025; neighbours 5 Ge at 2.52–2.62 Å, 4 Ce at 3.32–3.34 Å
Ge ×4 at 0.3527 0.5000 0.9387; neighbours 1 Al at 2.52 Å, 2 Ge at 2.53–2.60 Å, 6 Ce at 3.14–3.22 Å
Ge ×4 at 0.1375 0.5000 0.0854; neighbours 2 Ge at 2.60–2.62 Å, 6 Ce at 3.08–3.38 Å
Ge ×8 at 0.2201 0.2871 0.3853; neighbours 3 Ge at 2.47–2.54 Å, 1 Al at 2.62 Å, 2 Ce at 3.13 Å
Ge ×4 at 0.4307 0.5000 0.3855; neighbours 3 Ge at 2.48–2.54 Å, 1 Al at 2.56 Å, 2 Ce at 3.17 Å
Ge ×4 at 0.0099 0.5000 0.3850; neighbours 3 Ge at 2.48–2.53 Å, 1 Al at 2.55 Å, 2 Ce at 3.19 Å
Volume 186.8 Å³ per formula unit, formation energy -4.85 eV per formula unit

### CeIrAl
Space group P6_3/mmc (No. 194), 6 atoms in the conventional cell
Cell: a = 4.378 Å, c = 7.530 Å
Ce ×2 at 0.0000 0.0000 0.0000; neighbours 6 Al at 3.15 Å, 6 Ir at 3.15 Å, 8 Ce at 3.76–4.38 Å
Al ×2 at 0.6667 0.3333 0.2500; neighbours 3 Ir at 2.53 Å, 6 Ce at 3.15 Å
Ir ×2 at 0.6667 0.3333 0.7500; neighbours 3 Al at 2.53 Å, 6 Ce at 3.15 Å
Volume 62.5 Å³ per formula unit, formation energy -2.23 eV per formula unit
Same arrangement of atoms: SmPdP, UCoSi, SmCuSn, SrAgAs

### CeIrAl
Space group Pnma (No. 62), 12 atoms in the conventional cell
Cell: a = 6.927 Å, b = 4.303 Å, c = 7.940 Å
Ce ×4 at 0.4660 0.2500 0.6822; neighbours 6 Ir at 2.87–3.91 Å, 6 Al at 3.10–3.37 Å, 6 Ce at 3.63–4.30 Å
Al ×4 at 0.3633 0.2500 0.0620; neighbours 4 Ir at 2.60–2.71 Å, 6 Ce at 3.10–3.37 Å
Ir ×4 at 0.2328 0.2500 0.3834; neighbours 4 Al at 2.60–2.71 Å, 6 Ce at 2.87–3.91 Å
Volume 59.2 Å³ per formula unit, formation energy -2.64 eV per formula unit

### CeIrAl4Si2
Space group P4/mmm (No. 123), 8 atoms in the conventional cell
Cell: a = 4.231 Å, c = 7.948 Å
Ce ×1 at 0.5000 0.5000 0.5000; neighbours 8 Si at 3.20 Å, 8 Al at 3.38 Å, 2 Ir at 3.97 Å, 4 Ce at 4.23 Å
Al ×4 at 0.5000 0.0000 0.8324; neighbours 2 Ir at 2.50 Å, 2 Si at 2.60 Å, 5 Al at 2.66–2.99 Å, 2 Ce at 3.38 Å
Si ×2 at 0.0000 0.0000 0.6433; neighbours 1 Si at 2.28 Å, 4 Al at 2.60 Å, 4 Ce at 3.20 Å
Ir ×1 at 0.5000 0.5000 0.0000; neighbours 8 Al at 2.50 Å, 2 Ce at 3.97 Å
Volume 142.3 Å³ per formula unit, formation energy -5.34 eV per formula unit

### LaCeAl2O6
Space group P4/mmm (No. 123), 10 atoms in the conventional cell
Cell: a = 3.757 Å, c = 7.515 Å
La ×1 at 0.5000 0.5000 0.5000; neighbours 12 O at 2.66 Å
Ce ×1 at 0.5000 0.5000 0.0000; neighbours 12 O at 2.65 Å
Al ×2 at 0.0000 0.0000 0.7510; neighbours 6 O at 1.87–1.89 Å
O ×1 at 0.0000 0.0000 0.0000; neighbours 2 Al at 1.87 Å, 4 Ce at 2.66 Å
O ×1 at 0.0000 0.0000 0.5000; neighbours 2 Al at 1.89 Å, 4 La at 2.66 Å
O ×4 at 0.0000 0.5000 0.7514; neighbours 2 Al at 1.88 Å, 2 Ce at 2.65 Å, 2 La at 2.66 Å
Volume 106.1 Å³ per formula unit, formation energy -37.33 eV per formula unit
Same arrangement of atoms: BaSrZr2O6, BaNdMn2O6, BaNdZr2O6, KNaMo2O6

### LiCe2Al
Space group Fm-3m (No. 225), 16 atoms in the conventional cell
Cell: a = 7.496 Å
Li ×4 at 0.5000 0.5000 0.5000; neighbours 8 Ce at 3.25 Å
Ce ×8 at 0.2500 0.2500 0.2500; neighbours 4 Li at 3.25 Å, 4 Al at 3.25 Å, 6 Ce at 3.75 Å
Al ×4 at 0.0000 0.0000 0.0000; neighbours 8 Ce at 3.25 Å
Volume 105.3 Å³ per formula unit, formation energy -0.74 eV per formula unit
Same arrangement of atoms: MgSm2In, Pm2ZnHg, Ce2CdHg, Y2IrZn

### CeLuAl4
Space group F-43m (No. 216), 24 atoms in the conventional cell
Cell: a = 7.866 Å
Ce ×4 at 0.0000 0.0000 0.0000; neighbours 12 Al at 3.26 Å, 4 Lu at 3.41 Å
Lu ×4 at 0.7500 0.2500 0.2500; neighbours 12 Al at 3.26 Å, 4 Ce at 3.41 Å
Al ×16 at 0.6250 0.6250 0.3750; neighbours 6 Al at 2.78 Å, 3 Ce at 3.26 Å, 3 Lu at 3.26 Å
Volume 121.7 Å³ per formula unit, formation energy -3.11 eV per formula unit
Same arrangement of atoms: CaSmAl4, TbPrMn4, PrYAl4, LuNi4In

---

## Relaxed crystal structures (±1.2 kcal/mol per atom)

### Ce2Co15Al2
Space group R-3m (No. 166), 57 atoms in the conventional cell
Cell: a = 8.352 Å, c = 12.297 Å
Ce ×6; neighbours 18 Co at 2.90–3.33 Å, 1 Al at 3.06 Å, 4 Ce at 3.60–4.85 Å
Al ×6; neighbours 12 Co at 2.53–2.72 Å, 1 Al at 2.58 Å, 1 Ce at 3.06 Å
Co ×18; neighbours 8 Co at 2.39–2.57 Å, 2 Al at 2.72 Å, 2 Ce at 3.01 Å
Co ×18; neighbours 8 Co at 2.41–2.57 Å, 1 Al at 2.59 Å, 3 Ce at 2.90–3.18 Å
Co ×9; neighbours 8 Co at 2.40–2.41 Å, 2 Al at 2.53 Å, 2 Ce at 3.33 Å
Volume 247.6 Å³ per formula unit, formation energy −70 kcal/mol
Same arrangement of atoms: Nd2Co15Ga2, Ce2Co15Ga2, Pr2Co15Al2, Pr2Fe15Al2

---

### CeCo2Al20
Space group Fd-3m (No. 227), 184 atoms in the conventional cell
Cell: a = 14.335 Å
Ce ×8; neighbours 16 Al at 3.10–3.20 Å
Al ×16; neighbours 2 Ce at 3.10 Å
Al ×48; neighbours 2 Co at 2.54 Å, 10 Al at 2.70–2.80 Å
Al ×96; neighbours 8 Al at 2.70–2.86 Å, 1 Co at 2.74 Å, 1 Ce at 3.20 Å
Co ×16; neighbours 12 Al at 2.54–2.74 Å
Volume 368.2 Å³ per formula unit, formation energy −89 kcal/mol
Same arrangement of atoms: UCr2Al20, CeCr2Al20, SmV2Al20, ThV2Al20